Sr2LWO6 (Fm-3m), L = V, Cr, Mn, Fe and Co (calculated, ±0.7 kcal/mol per atom)

compound	a (Å)	L–O distance (Å)	formation energy from the elements (kcal/mol)
Sr2VWO6	7.843	1.99	-667
Sr2CrWO6	7.800	1.96	-647
Sr2MnWO6	8.005	2.10	-646
Sr2FeWO6	7.911	2.04	-619
Sr2CoWO6	7.899	2.04	-611

* * *

Sr2JBiO6 (Fm-3m), J = Ce, Sm, Gd and Dy (±0.03 eV per atom)

Sr2CeBiO6: a 8.678 Å; energy of formation -25.39 eV per formula unit. Sr2SmBiO6: a 8.545 Å; energy of formation -25.55 eV per formula unit. Sr2GdBiO6: a 8.506 Å; energy of formation -25.77 eV per formula unit. Sr2DyBiO6: a 8.458 Å; energy of formation -26.23 eV per formula unit.

* * *

Sr2CeEO6 (Fm-3m), E = Ti, Zr and Hf (±0.03 eV/atom)

compound   a (Å)  volume per formula unit (Å³)  E–O distance (Å)  formation energy from the elements (eV/atom)
Sr2CeTiO6  8.256  140.7                         1.94              -3.393
Sr2CeZrO6  8.511  154.1                         2.07              -3.460
Sr2CeHfO6  8.492  153.1                         2.06              -3.496

* * *

Sr2MO4 (I4/mmm), M = Ti, Zr and Hf

compound,a (Å),c (Å),volume per formula unit (Å³),M–O distance (Å),energy of formation (eV/atom)
Sr2TiO4,3.871,12.526,93.9,1.94,-3.389
Sr2ZrO4,4.100,12.717,106.9,2.05,-3.461
Sr2HfO4,4.079,12.712,105.8,2.04,-3.514